## Relaxed crystal structures (calculated, from a machine-learned potential, ±5 kJ/mol per atom)

Lu2Ni15B9
Space group Cmce (No. 64), 208 atoms in the conventional cell
Cell: a = 15.774 Å, b = 11.543 Å, c = 11.162 Å
Lu ×8 at 0.0000 0.2618 0.9590; neighbours 14 Ni at 2.69–3.06 Å, 4 B at 3.17 Å
Lu ×8 at 0.7500 0.4387 0.7500; neighbours 6 B at 2.73–2.87 Å, 16 Ni at 2.77–3.26 Å
Ni ×4 at 0.0000 0.5000 0.0000; neighbours 6 B at 2.33–2.50 Å, 8 Ni at 2.60–2.70 Å, 2 Lu at 2.79 Å
Ni ×4 at 0.0000 0.5000 0.5000; neighbours 4 B at 1.99–2.14 Å, 8 Ni at 2.53–2.56 Å, 2 Lu at 3.06 Å
Ni ×8 at 0.0000 0.2364 0.7117; neighbours 4 B at 2.05–2.56 Å, 8 Ni at 2.55–2.70 Å, 2 Lu at 2.78–2.82 Å
Ni ×8 at 0.2500 0.6786 0.7500; neighbours 4 B at 2.02–2.07 Å, 8 Ni at 2.51–2.82 Å, 2 Lu at 2.77–3.00 Å
Ni ×16 at 0.4032 0.5888 0.8403; neighbours 4 B at 2.14–2.23 Å, 10 Ni at 2.51–3.05 Å, 2 Lu at 2.84–3.14 Å
Ni ×16 at 0.8937 0.3640 0.5956; neighbours 4 B at 1.95–2.16 Å, 8 Ni at 2.45–2.93 Å, 2 Lu at 2.69–2.98 Å
Ni ×16 at 0.3841 0.6117 0.6180; neighbours 5 B at 2.08–2.15 Å, 8 Ni at 2.51–2.93 Å, 2 Lu at 2.94–3.26 Å
Ni ×16 at 0.8308 0.2766 0.9156; neighbours 4 B at 2.02–2.15 Å, 7 Ni at 2.37–2.77 Å, 2 Lu at 2.72–2.92 Å
Ni ×16 at 0.9208 0.4111 0.8060; neighbours 4 B at 1.97–2.12 Å, 7 Ni at 2.43–2.70 Å, 2 Lu at 2.73–2.78 Å
Ni ×16 at 0.2372 0.6003 0.5313; neighbours 5 B at 2.01–2.53 Å, 7 Ni at 2.37–2.64 Å, 2 Lu at 3.08–3.18 Å
B ×8 at 0.8645 0.5000 0.5000; neighbours 7 Ni at 1.95–2.14 Å
B ×8 at 0.0000 0.4552 0.6723; neighbours 1 B at 1.86 Å, 8 Ni at 1.99–2.56 Å
B ×8 at 0.0000 0.0589 0.6998; neighbours 1 B at 1.86 Å, 8 Ni at 2.05–2.33 Å
B ×16 at 0.8699 0.2518 0.7434; neighbours 1 B at 1.94 Å, 7 Ni at 2.04–2.23 Å, 2 Lu at 2.87–3.17 Å
B ×16 at 0.8509 0.4465 0.9480; neighbours 1 B at 1.69 Å, 7 Ni at 1.97–2.53 Å, 2 Lu at 2.73–3.18 Å
B ×16 at 0.7996 0.2506 0.6008; neighbours 1 B at 1.94 Å, 7 Ni at 1.98–2.34 Å, 1 Lu at 2.85 Å
Volume 254.0 Å³ per formula unit, formation energy -1013 kJ/mol

LuNiB4
Space group Pbam (No. 55), 24 atoms in the conventional cell
Cell: a = 5.834 Å, b = 11.321 Å, c = 3.350 Å
Lu ×4 at 0.1277 0.1502 0.0000; neighbours 14 B at 2.53–2.69 Å, 4 Ni at 2.96–3.04 Å, 5 Lu at 3.35–3.71 Å
Ni ×4 at 0.1344 0.4117 0.0000; neighbours 10 B at 2.19–2.28 Å, 1 Ni at 2.54 Å, 4 Lu at 2.96–3.04 Å
B ×4 at 0.3630 0.4676 0.5000; neighbours 3 B at 1.72–1.79 Å, 2 Ni at 2.23 Å, 4 Lu at 2.64–2.66 Å
B ×4 at 0.4780 0.1925 0.5000; neighbours 3 B at 1.72–1.80 Å, 2 Ni at 2.24 Å, 4 Lu at 2.60–2.69 Å
B ×4 at 0.2862 0.3145 0.5000; neighbours 3 B at 1.78–1.80 Å, 2 Ni at 2.19 Å, 4 Lu at 2.63–2.67 Å
B ×4 at 0.3866 0.0481 0.5000; neighbours 3 B at 1.71 Å, 4 Ni at 2.26–2.28 Å, 2 Lu at 2.53 Å
Volume 55.3 Å³ per formula unit, formation energy -344 kJ/mol

LuBO3
Space group R-3c (No. 167), 30 atoms in the conventional cell
Cell: a = 4.904 Å, c = 16.114 Å
Lu ×6 at 0.6667 0.3333 0.3333; neighbours 6 O at 2.23 Å
B ×6 at 0.0000 0.0000 0.2500; neighbours 3 O at 1.38 Å
O ×18 at 0.0000 0.2808 0.2500; neighbours 1 B at 1.38 Å, 2 Lu at 2.23 Å
Volume 55.9 Å³ per formula unit, formation energy -1663 kJ/mol